Relaxed crystal structures (computed, machine-learned potential, ±0.05 eV per atom)

### LiLa2Fe2Te2O12
Space group P312 (No. 149), 19 atoms in the conventional cell
Cell: a = 5.186 Å, c = 10.692 Å
Li ×1 at 0.3333 0.6667 0.0000; neighbours 6 O at 2.08 Å
La ×2 at 0.3333 0.6667 0.7386; neighbours 6 O at 2.43–2.47 Å
Fe ×1 at 0.6667 0.3333 0.5000; neighbours 6 O at 2.02 Å
Fe ×1 at 0.0000 0.0000 0.0000; neighbours 6 O at 2.11 Å
Te ×1 at 0.0000 0.0000 0.5000; neighbours 6 O at 1.91 Å
Te ×1 at 0.6667 0.3333 0.0000; neighbours 6 O at 1.93 Å
O ×6 at 0.9662 0.6817 0.6022; neighbours 1 Te at 1.91 Å, 1 Fe at 2.02 Å, 1 La at 2.43 Å
O ×6 at 0.6607 0.0221 0.1006; neighbours 1 Te at 1.93 Å, 1 Li at 2.08 Å, 1 Fe at 2.11 Å, 1 La at 2.47 Å
Volume 249.1 Å³ per formula unit, formation energy -40.88 eV per formula unit

### Yb2CdGe
Space group Fm-3m (No. 225), 16 atoms in the conventional cell
Cell: a = 7.324 Å
Yb ×8 at 0.2500 0.7500 0.2500; neighbours 4 Ge at 3.17 Å, 4 Cd at 3.17 Å, 6 Yb at 3.66 Å
Cd ×4 at 0.5000 0.0000 0.5000; neighbours 8 Yb at 3.17 Å
Ge ×4 at 0.5000 0.0000 0.0000; neighbours 8 Yb at 3.17 Å
Volume 98.2 Å³ per formula unit, formation energy -1.98 eV per formula unit

### Rb4LiSe4O14
Space group P1 (No. 1), 23 atoms in the conventional cell
Cell: a = 7.678 Å, b = 7.796 Å, c = 7.911 Å, α = 60.64 °, β = 85.81 °, γ = 88.29 °
Rb ×1 at 0.6679 0.5299 0.1605; neighbours 8 O at 2.84–3.53 Å
Rb ×1 at 0.8269 0.8280 0.4571; neighbours 8 O at 2.85–3.41 Å
Rb ×1 at 0.3749 0.5085 0.7953; neighbours 9 O at 2.87–3.49 Å
Rb ×1 at 0.1043 0.2264 0.4457; neighbours 9 O at 2.77–3.23 Å
Li ×1 at 0.2116 0.1046 0.8335; neighbours 4 O at 1.84–2.06 Å
Se ×1 at 0.6041 0.0781 0.7166; neighbours 3 O at 1.64–1.67 Å
Se ×1 at 0.8887 0.2766 0.9275; neighbours 4 O at 1.64–1.66 Å
Se ×1 at 0.3536 0.9108 0.3034; neighbours 4 O at 1.60–1.79 Å
Se ×1 at 0.1537 0.7172 0.0910; neighbours 4 O at 1.60–1.79 Å
O ×1 at 0.4169 0.2022 0.6708; neighbours 1 Se at 1.67 Å, 1 Li at 1.88 Å, 2 Rb at 3.00–3.04 Å
O ×1 at 0.0619 0.3116 0.7763; neighbours 1 Se at 1.66 Å, 1 Li at 1.84 Å, 2 Rb at 2.94–2.99 Å
O ×1 at 0.5019 0.7447 0.3605; neighbours 1 Se at 1.61 Å, 3 Rb at 2.85–3.10 Å
O ×1 at 0.9905 0.6417 0.2491; neighbours 1 Se at 1.60 Å, 3 Rb at 2.89–2.96 Å
O ×1 at 0.7376 0.1783 0.5200; neighbours 1 Se at 1.64 Å, 3 Rb at 2.83–3.06 Å
O ×1 at 0.7456 0.4478 0.8140; neighbours 1 Se at 1.64 Å, 3 Rb at 2.87–3.12 Å
O ×1 at 0.1978 0.8490 0.4709; neighbours 1 Se at 1.61 Å, 3 Rb at 2.87–3.02 Å
O ×1 at 0.3001 0.5512 0.1388; neighbours 1 Se at 1.61 Å, 3 Rb at 2.84–2.91 Å
O ×1 at 0.5677 0.8465 0.7802; neighbours 1 Se at 1.65 Å, 3 Rb at 2.95–3.18 Å
O ×1 at 0.9509 0.2927 0.1129; neighbours 1 Se at 1.64 Å, 3 Rb at 2.77–3.41 Å
O ×1 at 0.4165 0.1357 0.2053; neighbours 1 Se at 1.60 Å, 3 Rb at 3.15–3.53 Å
O ×1 at 0.1145 0.8466 0.8647; neighbours 1 Se at 1.61 Å, 1 Li at 2.06 Å, 2 Rb at 3.19–3.49 Å
O ×1 at 0.8087 0.0563 0.0028; neighbours 1 Se at 1.64 Å, 1 Rb at 3.14 Å
O ×1 at 0.2539 0.9155 0.1031; neighbours 2 Se at 1.79 Å, 1 Li at 1.95 Å
Volume 411.6 Å³ per formula unit, formation energy -31.09 eV per formula unit

### La2Ru3Ge5
Space group Ibam (No. 72), 40 atoms in the conventional cell
Cell: a = 10.041 Å, b = 12.465 Å, c = 5.865 Å
La ×8 at 0.7314 0.6360 0.5000; neighbours 10 Ge at 3.01–3.45 Å, 7 Ru at 3.24–3.77 Å, 4 La at 4.10–4.48 Å
Ge ×8 at 0.1691 0.5917 0.5000; neighbours 3 Ru at 2.47–2.52 Å, 2 Ge at 2.69 Å, 4 La at 3.01–3.45 Å
Ge ×8 at 0.0000 0.7105 0.2500; neighbours 3 Ru at 2.50–2.62 Å, 2 Ge at 2.69 Å, 4 La at 3.21–3.35 Å
Ge ×4 at 0.0000 0.0000 0.7500; neighbours 4 Ru at 2.51 Å, 4 La at 3.23 Å
Ru ×8 at 0.9060 0.1453 0.0000; neighbours 5 Ge at 2.47–2.51 Å, 5 La at 3.24–3.77 Å, 2 Ru at 3.49 Å
Ru ×4 at 0.0000 0.5000 0.7500; neighbours 6 Ge at 2.52–2.62 Å, 2 Ru at 2.93 Å, 4 La at 3.51 Å
Volume 183.5 Å³ per formula unit, formation energy -6.90 eV per formula unit